## Crystal structures (calculated, ±0.05 eV per atom)

### PmAu2Cd
Space group Fm-3m (No. 225), 16 atoms in the conventional cell
Cell: a = 6.953 Å
Pm ×4 at 0.0000 0.0000 0.0000
Cd ×4 at 0.5000 0.5000 0.5000
Au ×8 at 0.7500 0.7500 0.7500
Volume 84.0 Å³ per formula unit, formation energy -2.54 eV per formula unit

### PrAuCd
Space group P-62m (No. 189), 9 atoms in the conventional cell
Cell: a = 7.758 Å, c = 4.058 Å
Pr ×3 at 0.5921 0.0000 0.5000
Cd ×3 at 0.2536 0.0000 0.0000
Au ×2 at 0.3333 0.6667 0.0000
Au ×1 at 0.0000 0.0000 0.5000
Volume 70.5 Å³ per formula unit, formation energy -2.00 eV per formula unit

## Crystal structure (±5 kJ/mol per atom)

### Pr2Au2Cd
Space group P4/mbm (No. 127), 10 atoms in the conventional cell
Cell: a = 7.951 Å, c = 3.904 Å
Pr ×4; neighbours 6 Au at 2.98–3.10 Å, 4 Cd at 3.53 Å, 7 Pr at 3.87–4.16 Å
Cd ×2; neighbours 4 Au at 3.13 Å, 8 Pr at 3.53 Å
Au ×4; neighbours 1 Au at 2.88 Å, 6 Pr at 2.98–3.10 Å, 2 Cd at 3.13 Å
Volume 123.4 Å³ per formula unit, formation energy -339 kJ/mol